Crystal structures (calculated, ±0.05 eV/atom)

### Ga2O3
Space group Cm (No. 8), 80 atoms in the conventional cell
Cell: a = 9.968 Å, b = 5.903 Å, c = 14.047 Å, β = 92.41 °
Ga ×2 at 0.4973 0.0000 0.6235; neighbours 4 O at 1.81–1.95 Å
Ga ×4 at 0.0827 0.7467 0.8400; neighbours 6 O at 1.88–2.05 Å
Ga ×2 at 0.6695 0.5000 0.2969; neighbours 4 O at 1.83–1.95 Å
Ga ×4 at 0.7425 0.7510 0.4998; neighbours 6 O at 1.93–2.06 Å
Ga ×2 at 0.8351 0.5000 0.8417; neighbours 6 O at 1.91–2.02 Å
Ga ×2 at 0.6422 0.5000 0.6590; neighbours 6 O at 1.84–2.18 Å
Ga ×4 at 0.4066 0.7590 0.1749; neighbours 6 O at 1.91–2.15 Å
Ga ×2 at 0.8246 0.0000 0.3368; neighbours 6 O at 1.95–2.05 Å
Ga ×2 at 0.8197 0.0000 0.7080; neighbours 4 O at 1.78–1.93 Å
Ga ×2 at 0.8551 0.0000 0.9551; neighbours 4 O at 1.81–1.92 Å
Ga ×2 at 0.4801 0.0000 0.3772; neighbours 4 O at 1.84–1.90 Å
Ga ×2 at 0.6318 0.0000 0.0665; neighbours 4 O at 1.77–2.04 Å
Ga ×2 at 0.6645 0.5000 0.0520; neighbours 4 O at 1.78–1.93 Å
O ×4 at 0.9241 0.7424 0.9079; neighbours 3 Ga at 1.81–1.91 Å
O ×2 at 0.4993 0.0000 0.7627; neighbours 4 Ga at 1.95–2.02 Å
O ×2 at 0.6660 0.0000 0.9243; neighbours 4 Ga at 1.92–2.04 Å
O ×4 at 0.5899 0.7515 0.5889; neighbours 3 Ga at 1.81–2.01 Å
O ×2 at 0.5040 0.5000 0.7551; neighbours 4 Ga at 1.93–2.05 Å
O ×2 at 0.6674 0.5000 0.9146; neighbours 4 Ga at 1.93–2.00 Å
O ×2 at 0.6659 0.5000 0.4271; neighbours 3 Ga at 1.83–1.94 Å
O ×4 at 0.7384 0.7334 0.7606; neighbours 4 Ga at 1.93–2.18 Å
O ×2 at 0.8148 0.5000 0.5898; neighbours 4 Ga at 1.86–2.06 Å
O ×4 at 0.7513 0.2409 0.2496; neighbours 3 Ga at 1.87–2.00 Å
O ×2 at 0.6635 0.0000 0.4207; neighbours 4 Ga at 1.90–2.03 Å
O ×2 at 0.8194 0.0000 0.0839; neighbours 4 Ga at 1.86–2.15 Å
O ×2 at 0.8176 0.0000 0.5811; neighbours 3 Ga at 1.78–1.99 Å
O ×4 at 0.3942 0.7440 0.4184; neighbours 3 Ga at 1.84–1.95 Å
O ×2 at 0.9832 0.0000 0.2481; neighbours 4 Ga at 1.95–2.05 Å
O ×2 at 0.8364 0.5000 0.0917; neighbours 3 Ga at 1.78–1.95 Å
O ×4 at 0.0574 0.7678 0.0854; neighbours 3 Ga at 1.77–2.01 Å
O ×2 at 0.4907 0.0000 0.2454; neighbours 3 Ga at 1.86–1.91 Å
Volume 51.6 Å³ per formula unit, formation energy -2.194 eV/atom

### CuI
Space group P4/nmm (No. 129), 4 atoms in the conventional cell, origin choice 2
Cell: a = 4.124 Å, c = 6.197 Å
Cu ×2 at 0.7500 0.2500 0.0000; neighbours 4 I at 2.65 Å
I ×2 at 0.7500 0.7500 0.2688; neighbours 4 Cu at 2.65 Å
Volume 52.7 Å³ per formula unit, formation energy -0.331 eV/atom

### LaIn3
Space group Pm-3m (No. 221), 4 atoms in the conventional cell
Cell: a = 4.708 Å
La ×1 at 0.0000 0.0000 0.0000; neighbours 12 In at 3.33 Å, 6 La at 4.71 Å
In ×3 at 0.5000 0.0000 0.5000; neighbours 8 In at 3.33 Å, 4 La at 3.33 Å
Volume 104.3 Å³ per formula unit, formation energy -0.592 eV/atom

### SrNi4Sn2
Space group I4/mcm (No. 140), 28 atoms in the conventional cell
Cell: a = 7.827 Å, c = 7.735 Å
Sr ×4 at 0.5000 0.5000 0.2500; neighbours 8 Ni at 3.11 Å, 8 Sn at 3.52 Å, 2 Sr at 3.87 Å
Ni ×16 at 0.3629 0.1371 0.3375; neighbours 5 Ni at 2.51–3.04 Å, 4 Sn at 2.58–2.64 Å, 2 Sr at 3.11 Å
Sn ×8 at 0.8408 0.6592 0.5000; neighbours 8 Ni at 2.58–2.64 Å, 4 Sr at 3.52 Å
Volume 118.5 Å³ per formula unit, formation energy -0.375 eV/atom

### V8Ga41
Space group R-3 (No. 148), 147 atoms in the conventional cell
Cell: a = 13.873 Å, c = 14.833 Å
V ×18 at 0.3101 0.0145 0.4012; neighbours 10 Ga at 2.51–2.72 Å
V ×6 at 0.0000 0.0000 0.1866; neighbours 10 Ga at 2.51–2.77 Å
Ga ×18 at 0.1510 0.3481 0.6727; neighbours 2 V at 2.56–2.58 Å, 7 Ga at 2.69–2.89 Å
Ga ×18 at 0.9862 0.3417 0.5659; neighbours 2 V at 2.51–2.52 Å, 7 Ga at 2.73–2.95 Å
Ga ×18 at 0.0004 0.1827 0.7844; neighbours 2 V at 2.57 Å, 7 Ga at 2.73–2.96 Å
Ga ×9 at 0.8333 0.1667 0.6667; neighbours 2 V at 2.51 Å, 8 Ga at 2.73–2.82 Å
Ga ×18 at 0.4973 0.1769 0.4468; neighbours 2 V at 2.51–2.53 Å, 6 Ga at 2.69–2.96 Å
Ga ×18 at 0.1117 0.2426 0.5035; neighbours 2 V at 2.65–2.68 Å, 9 Ga at 2.75–3.03 Å
Ga ×18 at 0.1154 0.1243 0.6650; neighbours 2 V at 2.72–2.76 Å, 9 Ga at 2.76–3.03 Å
Ga ×3 at 0.0000 0.0000 0.0000; neighbours 2 V at 2.77 Å, 6 Ga at 2.82 Å
Ga ×3 at 0.0000 0.0000 0.5000; neighbours 12 Ga at 2.92–2.96 Å
Volume 824.1 Å³ per formula unit, formation energy -0.205 eV/atom

### MgW4O6
Space group Cmc2_1 (No. 36), 44 atoms in the conventional cell
Cell: a = 2.810 Å, b = 11.183 Å, c = 14.630 Å
Mg ×4 at 0.0000 0.0914 0.2530; neighbours 7 O at 2.05–2.37 Å
W ×4 at 0.0000 0.3250 0.9495; neighbours 3 O at 2.16 Å, 5 W at 2.56–2.81 Å
W ×4 at 0.5000 0.3823 0.3761; neighbours 6 O at 1.88–2.26 Å, 3 W at 2.56–2.81 Å
W ×4 at 0.5000 0.1717 0.0470; neighbours 5 O at 2.07–2.17 Å, 5 W at 2.64–2.81 Å
W ×4 at 0.0000 0.1010 0.6156; neighbours 6 O at 1.93–2.26 Å, 3 W at 2.73–2.81 Å
O ×4 at 0.5000 0.4548 0.5091; neighbours 4 W at 2.07–2.26 Å
O ×4 at 0.5000 0.0399 0.1547; neighbours 2 Mg at 2.09 Å, 3 W at 2.16–2.19 Å
O ×4 at 0.0000 0.4779 0.8594; neighbours 3 W at 2.12–2.16 Å, 2 Mg at 2.24 Å
O ×4 at 0.0000 0.2474 0.1437; neighbours 4 W at 2.17–2.24 Å, 1 Mg at 2.37 Å
O ×4 at 0.5000 0.2705 0.8447; neighbours 1 Mg at 2.05 Å, 4 W at 2.17–2.26 Å
O ×4 at 0.5000 0.3884 0.2473; neighbours 2 W at 1.88–1.93 Å, 1 Mg at 2.27 Å
Volume 114.9 Å³ per formula unit, formation energy -1.586 eV/atom

### Hf2Ru3Si4
Space group C2/c (No. 15), 72 atoms in the conventional cell
Cell: a = 18.875 Å, b = 5.281 Å, c = 13.183 Å, β = 127.40 °
Hf ×8 at 0.9266 0.3679 0.8525; neighbours 7 Si at 2.73–3.27 Å, 8 Ru at 2.88–3.74 Å, 3 Hf at 3.41–3.47 Å
Hf ×8 at 0.1642 0.8719 0.8605; neighbours 8 Si at 2.68–2.89 Å, 7 Ru at 2.84–3.54 Å, 3 Hf at 3.35–3.47 Å
Si ×4 at 0.0000 0.8762 0.2500; neighbours 4 Ru at 2.36–2.42 Å, 1 Si at 2.60 Å, 4 Hf at 2.77–2.83 Å
Si ×4 at 0.0000 0.3833 0.2500; neighbours 4 Ru at 2.42–2.47 Å, 1 Si at 2.60 Å, 4 Hf at 2.78–2.84 Å
Si ×8 at 0.6133 0.3559 0.6060; neighbours 5 Ru at 2.35–2.64 Å, 1 Si at 2.59 Å, 4 Hf at 2.83–3.27 Å
Si ×8 at 0.3275 0.2442 0.4340; neighbours 4 Ru at 2.38–2.47 Å, 2 Si at 2.51–2.59 Å, 3 Hf at 2.68–2.73 Å
Si ×8 at 0.2662 0.1215 0.1038; neighbours 4 Ru at 2.41–2.65 Å, 1 Si at 2.51 Å, 4 Hf at 2.80–2.89 Å
Ru ×8 at 0.2393 0.4087 0.2189; neighbours 6 Si at 2.35–2.65 Å, 3 Ru at 2.72–3.02 Å, 4 Hf at 2.84–3.30 Å
Ru ×8 at 0.1202 0.6390 0.4315; neighbours 6 Si at 2.42–2.64 Å, 3 Ru at 3.02–3.25 Å, 6 Hf at 3.03–3.74 Å
Ru ×8 at 0.0218 0.8802 0.9173; neighbours 5 Si at 2.36–2.43 Å, 5 Hf at 2.88–3.20 Å, 3 Ru at 3.03–3.25 Å
Volume 130.5 Å³ per formula unit, formation energy -0.831 eV/atom

### Ba2MgNdSbO6
Space group R3 (No. 146), 33 atoms in the conventional cell
Cell: a = 6.109 Å, c = 19.124 Å
Ba ×3 at 0.6667 0.3333 0.0615; neighbours 9 O at 2.59–3.54 Å
Ba ×3 at 0.0000 0.0000 0.1800; neighbours 6 O at 2.68–2.85 Å
Nd ×3 at 0.6667 0.3333 0.3285; neighbours 6 O at 2.30–2.44 Å
Mg ×3 at 0.3333 0.6667 0.0639; neighbours 3 O at 1.92 Å
Sb ×3 at 0.3333 0.6667 0.2181; neighbours 3 O at 1.95 Å
O ×9 at 0.3528 0.3979 0.2673; neighbours 1 Sb at 1.95 Å, 1 Nd at 2.44 Å, 2 Ba at 2.85–2.98 Å
O ×9 at 0.2374 0.9195 0.0737; neighbours 1 Mg at 1.92 Å, 1 Nd at 2.30 Å, 3 Ba at 2.59–3.54 Å
Volume 206.0 Å³ per formula unit, formation energy -2.741 eV/atom